## Crystal structures (computed, ±0.05 eV per atom)

### Mg16Al12Bi
Space group I-43m (No. 217), 58 atoms in the conventional cell
Cell: a = 10.547 Å
Mg ×8 at 0.8280 0.1720 0.8280; neighbours 3 Mg at 3.03 Å, 6 Al at 3.13 Å, 1 Bi at 3.14 Å
Mg ×24 at 0.8576 0.4567 0.8576; neighbours 5 Al at 2.87–3.14 Å, 7 Mg at 3.03–3.17 Å
Al ×24 at 0.5924 0.2197 0.5924; neighbours 3 Al at 2.76–2.80 Å, 7 Mg at 2.87–3.14 Å, 1 Bi at 3.26 Å
Bi ×2 at 0.5000 0.5000 0.5000; neighbours 4 Mg at 3.14 Å, 12 Al at 3.26 Å
Volume 586.6 Å³ per formula unit, formation energy 0.09 eV per formula unit
Same arrangement of atoms: Mg16Al12Pb, NaMg16Al12, Mg16VAl12, Mg16CrAl12

### Cs11Rb7O3
Space group P2_12_12_1 (No. 19), 84 atoms in the conventional cell
Cell: a = 8.929 Å, b = 21.636 Å, c = 31.529 Å
Cs ×4 at 0.5344 0.2554 0.8341; neighbours 1 O at 2.71 Å, 7 Cs at 4.02–5.67 Å, 3 Rb at 5.02–5.73 Å
Cs ×4 at 0.4618 0.0511 0.1637; neighbours 3 O at 2.94–2.97 Å, 11 Cs at 3.73–5.67 Å
Cs ×4 at 0.0235 0.9572 0.2754; neighbours 1 O at 2.71 Å, 7 Cs at 4.05–5.64 Å, 4 Rb at 5.01–5.49 Å
Cs ×4 at 0.9845 0.2587 0.8339; neighbours 1 O at 2.72 Å, 7 Cs at 4.02–5.67 Å, 3 Rb at 4.99–5.67 Å
Cs ×4 at 0.5227 0.4578 0.4495; neighbours 1 O at 2.73 Å, 6 Cs at 4.04–5.65 Å, 7 Rb at 5.12–5.53 Å
Cs ×4 at 0.2546 0.1291 0.0760; neighbours 2 O at 2.87–2.89 Å, 8 Cs at 3.73–5.63 Å, 4 Rb at 4.75–5.06 Å
Cs ×4 at 0.2513 0.0983 0.6629; neighbours 2 O at 2.89 Å, 8 Cs at 3.75–5.63 Å, 4 Rb at 4.89–5.64 Å
Cs ×4 at 0.5235 0.4558 0.2244; neighbours 1 O at 2.71 Å, 7 Cs at 4.05–5.65 Å, 4 Rb at 5.00–5.52 Å
Cs ×4 at 0.2461 0.8744 0.7531; neighbours 2 O at 2.88 Å, 8 Cs at 3.74–5.62 Å, 4 Rb at 4.90–5.01 Å
Cs ×4 at 0.5430 0.4469 0.8365; neighbours 3 O at 2.94–2.97 Å, 11 Cs at 3.73–5.67 Å
Cs ×4 at 0.0243 0.9587 0.0508; neighbours 1 O at 2.72 Å, 6 Cs at 4.04–5.65 Å, 7 Rb at 5.12–5.49 Å
Rb ×4 at 0.7486 0.3812 0.5897; neighbours 8 Rb at 4.64–5.49 Å, 3 Cs at 4.96–5.15 Å
Rb ×4 at 0.2490 0.5036 0.5885; neighbours 7 Rb at 4.87–5.25 Å, 4 Cs at 5.00–5.12 Å
Rb ×4 at 0.7536 0.1782 0.0092; neighbours 6 Rb at 4.87–5.47 Å, 7 Cs at 4.96–5.73 Å
Rb ×4 at 0.7511 0.3931 0.0738; neighbours 7 Cs at 4.75–5.46 Å, 6 Rb at 4.91–5.42 Å
Rb ×4 at 0.2491 0.6900 0.8434; neighbours 3 Rb at 4.64–5.40 Å, 7 Cs at 4.89–5.49 Å
Rb ×4 at 0.7530 0.1767 0.3152; neighbours 7 Cs at 4.92–5.53 Å, 5 Rb at 4.93–5.49 Å
Rb ×4 at 0.7527 0.7755 0.9682; neighbours 7 Rb at 4.93–5.35 Å, 5 Cs at 5.32–5.64 Å
O ×4 at 0.2509 0.9984 0.2259; neighbours 6 Cs at 2.71–2.95 Å
O ×4 at 0.7485 0.5005 0.3992; neighbours 6 Cs at 2.72–2.94 Å
O ×4 at 0.2557 0.1587 0.1647; neighbours 6 Cs at 2.71–2.97 Å
Volume 1522.8 Å³ per formula unit, formation energy -10.83 eV per formula unit